## Relaxed crystal structure (calculated, ±0.03 eV per atom)

Sr5Ca3Co4Fe4O20
Space group P1 (No. 1), 144 atoms in the conventional cell
Cell: a = 10.738 Å, b = 11.114 Å, c = 17.264 Å, α = 71.25 °, β = 71.97 °, γ = 89.96 °
Sr: neighbours 9 O at 2.41–3.29 Å
Ca: neighbours 8 O at 2.29–3.09 Å
Fe: neighbours 4 O at 1.83–1.91 Å
Co: neighbours 6 O at 1.84–2.31 Å
O: neighbours 0 to 2 Co at 1.84–2.31 Å, 0 to 4 Ca at 2.29–3.09 Å, 0 to 4 Sr at 2.41–3.29 Å, 0 to 2 Fe at 1.83–1.91 Å
Volume 461.0 Å³ per formula unit, formation energy -81.84 eV per formula unit